## Crystal structures (calculated, machine-learned potential, ±0.03 eV per atom)

### K2NaPrBr6
Space group Fm-3m (No. 225), 40 atoms in the conventional cell
Cell: a = 11.285 Å
K ×8 at 0.7500 0.7500 0.2500; neighbours 12 Br at 3.99 Å
Na ×4 at 0.0000 0.0000 0.0000; neighbours 6 Br at 2.80 Å
Pr ×4 at 0.5000 0.0000 0.0000; neighbours 6 Br at 2.84 Å
Br ×24 at 0.7515 0.0000 0.0000; neighbours 1 Na at 2.80 Å, 1 Pr at 2.84 Å, 4 K at 3.99 Å
Volume 359.3 Å³ per formula unit, formation energy -19.70 eV per formula unit
Same arrangement of atoms: Ba2MnSnO6, Ba2NdNbO6, K2NaMoBr6, Cs2ScAuI6

### Li3VCPO7
Space group P2_1/c (No. 14), 52 atoms in the conventional cell
Cell: a = 8.467 Å, b = 7.020 Å, c = 8.961 Å, β = 92.07 °
Li ×4 at 0.8910 0.8028 0.1397; neighbours 4 O at 1.85–2.26 Å
Li ×4 at 0.7007 0.4720 0.9172; neighbours 4 O at 1.99–2.18 Å
Li ×4 at 0.6158 0.1718 0.1382; neighbours 4 O at 1.88–1.98 Å
V ×4 at 0.7526 0.0283 0.8464; neighbours 6 O at 2.11–2.18 Å
P ×4 at 0.5994 0.7818 0.1174; neighbours 4 O at 1.53–1.55 Å
C ×4 at 0.9336 0.2319 0.1128; neighbours 3 O at 1.28 Å
O ×4 at 0.9247 0.3039 0.2432; neighbours 1 C at 1.28 Å, 1 Li at 1.85 Å, 1 V at 2.11 Å
O ×4 at 0.9334 0.8312 0.9303; neighbours 1 C at 1.28 Å, 1 Li at 1.93 Å, 1 V at 2.18 Å
O ×4 at 0.8091 0.2247 0.0265; neighbours 1 C at 1.29 Å, 2 Li at 1.98–2.18 Å, 1 V at 2.16 Å
O ×4 at 0.6961 0.9277 0.2091; neighbours 1 P at 1.53 Å, 3 Li at 1.94–1.99 Å
O ×4 at 0.6904 0.5909 0.1291; neighbours 1 P at 1.55 Å, 2 Li at 2.08–2.26 Å, 1 V at 2.17 Å
O ×4 at 0.5705 0.2409 0.8306; neighbours 1 P at 1.54 Å, 2 Li at 1.88–2.10 Å, 1 V at 2.15 Å
O ×4 at 0.5920 0.8417 0.9526; neighbours 1 P at 1.54 Å, 1 Li at 1.91 Å, 1 V at 2.14 Å
Volume 133.1 Å³ per formula unit, formation energy -30.10 eV per formula unit

### LiMnVP3O12
Space group P1 (No. 1), 36 atoms in the conventional cell
Cell: a = 8.120 Å, b = 8.169 Å, c = 8.454 Å, α = 89.93 °, β = 63.47 °, γ = 60.88 °
Li ×1 at 0.8241 0.7531 0.3370; neighbours 4 O at 1.99–2.24 Å
Li ×1 at 0.0291 0.0036 0.9718; neighbours 4 O at 2.07–2.46 Å
Mn ×1 at 0.2834 0.8620 0.5713; neighbours 6 O at 1.88–2.18 Å
Mn ×1 at 0.7059 0.1597 0.4313; neighbours 6 O at 1.88–2.25 Å
V ×1 at 0.3087 0.3549 0.0572; neighbours 6 O at 1.78–1.92 Å
V ×1 at 0.7107 0.6504 0.9356; neighbours 6 O at 1.77–1.95 Å
P ×1 at 0.7961 0.4610 0.2425; neighbours 4 O at 1.50–1.56 Å
P ×1 at 0.2192 0.7544 0.2385; neighbours 4 O at 1.50–1.60 Å
P ×1 at 0.4988 0.0365 0.2533; neighbours 4 O at 1.50–1.56 Å
P ×1 at 0.4920 0.9788 0.7506; neighbours 4 O at 1.51–1.56 Å
P ×1 at 0.7876 0.2587 0.7571; neighbours 4 O at 1.49–1.57 Å
P ×1 at 0.2101 0.5551 0.7559; neighbours 4 O at 1.48–1.59 Å
O ×1 at 0.7344 0.4910 0.0906; neighbours 1 P at 1.55 Å, 1 V at 1.85 Å
O ×1 at 0.8582 0.2549 0.2516; neighbours 1 P at 1.52 Å, 1 Mn at 1.92 Å, 1 Li at 2.46 Å
O ×1 at 0.9990 0.4749 0.1833; neighbours 1 P at 1.56 Å, 1 V at 1.90 Å, 1 Li at 2.02 Å
O ×1 at 0.2836 0.5334 0.2018; neighbours 1 P at 1.60 Å, 1 V at 1.78 Å
O ×1 at 0.3945 0.7726 0.0836; neighbours 1 P at 1.52 Å, 1 V at 1.95 Å
O ×1 at 0.6726 0.8346 0.1149; neighbours 1 P at 1.53 Å, 1 V at 1.95 Å
O ×1 at 0.6194 0.6247 0.4162; neighbours 1 P at 1.50 Å, 1 Mn at 2.14 Å, 1 Li at 2.24 Å
O ×1 at 0.0058 0.8692 0.2400; neighbours 1 P at 1.51 Å, 1 Li at 2.01 Å, 1 Mn at 2.25 Å
O ×1 at 0.1951 0.7981 0.4231; neighbours 1 P at 1.50 Å, 1 Mn at 1.88 Å
O ×1 at 0.3474 0.1743 0.1831; neighbours 1 P at 1.56 Å, 1 V at 1.80 Å
O ×1 at 0.6252 0.1212 0.2630; neighbours 1 P at 1.52 Å, 1 Mn at 1.89 Å
O ×1 at 0.3525 0.0277 0.4370; neighbours 1 P at 1.50 Å, 1 Mn at 1.90 Å
O ×1 at 0.6417 0.9780 0.5594; neighbours 1 P at 1.53 Å, 1 Mn at 1.97 Å, 1 Li at 1.99 Å
O ×1 at 0.3608 0.8972 0.7478; neighbours 1 P at 1.51 Å, 1 Mn at 1.93 Å, 1 Li at 2.18 Å
O ×1 at 0.6493 0.8379 0.8152; neighbours 1 P at 1.56 Å, 1 V at 1.83 Å
O ×1 at 0.8084 0.2061 0.5760; neighbours 1 P at 1.50 Å, 1 Mn at 1.88 Å
O ×1 at 0.9862 0.1332 0.7707; neighbours 1 P at 1.49 Å, 1 Li at 2.07 Å, 1 Mn at 2.18 Å
O ×1 at 0.3899 0.4026 0.5792; neighbours 1 P at 1.48 Å, 1 Mn at 2.07 Å
O ×1 at 0.3303 0.1818 0.8846; neighbours 1 P at 1.52 Å, 1 V at 1.92 Å
O ×1 at 0.6005 0.2462 0.9137; neighbours 1 P at 1.56 Å, 1 V at 1.81 Å
O ×1 at 0.7196 0.4769 0.7942; neighbours 1 P at 1.57 Å, 1 V at 1.81 Å
O ×1 at 0.9961 0.5513 0.8184; neighbours 1 P at 1.59 Å, 1 V at 1.77 Å
O ×1 at 0.1372 0.7642 0.7510; neighbours 1 P at 1.52 Å, 1 Mn at 1.91 Å, 1 Li at 2.23 Å
O ×1 at 0.2607 0.5276 0.9118; neighbours 1 P at 1.53 Å, 1 V at 1.88 Å
Volume 210.6 Å³ per formula unit, formation energy -42.68 eV per formula unit

### Gd2Cr2O5
Space group Pmm2 (No. 25), 9 atoms in the conventional cell
Cell: a = 3.862 Å, b = 7.024 Å, c = 3.917 Å
Gd ×1 at 0.5000 0.0000 0.0145; neighbours 8 O at 2.45–2.51 Å
Gd ×1 at 0.5000 0.5000 0.8699; neighbours 10 O at 2.31–3.23 Å
Cr ×2 at 0.0000 0.7936 0.5039; neighbours 5 O at 1.93–2.07 Å
O ×2 at 0.5000 0.7821 0.5223; neighbours 2 Cr at 1.93 Å, 4 Gd at 2.40–3.23 Å
O ×2 at 0.0000 0.7844 0.0074; neighbours 2 Cr at 1.95–1.97 Å, 4 Gd at 2.45–2.83 Å
O ×1 at 0.0000 0.5000 0.5481; neighbours 2 Cr at 2.07 Å, 2 Gd at 2.31 Å
Volume 106.3 Å³ per formula unit, formation energy -25.34 eV per formula unit

### SrCu2GeS4
Space group P3_221 (No. 154), 24 atoms in the conventional cell
Cell: a = 6.112 Å, c = 15.201 Å
Sr ×3 at 0.4475 0.4475 0.0000; neighbours 8 S at 3.10–3.19 Å
Cu ×6 at 0.3347 0.4112 0.7556; neighbours 4 S at 2.28–2.37 Å
Ge ×3 at 0.7146 0.0000 0.1667; neighbours 4 S at 2.20 Å
S ×6 at 0.7634 0.6652 0.1704; neighbours 1 Ge at 2.21 Å, 2 Cu at 2.28–2.37 Å, 2 Sr at 3.10 Å
S ×6 at 0.9688 0.4790 0.9478; neighbours 1 Ge at 2.20 Å, 2 Cu at 2.29–2.36 Å, 2 Sr at 3.13–3.19 Å
Volume 163.9 Å³ per formula unit, formation energy -7.97 eV per formula unit

### MgMo2WSe2S4
Space group P1 (No. 1), 10 atoms in the conventional cell
Cell: a = 3.196 Å, b = 3.196 Å, c = 32.238 Å, α = 87.36 °, β = 87.24 °, γ = 60.00 °
Mg ×1 at 0.9642 0.5378 0.5341; neighbours 1 S at 2.68 Å, 1 Se at 2.91 Å
Mo ×1 at 0.8455 0.4372 0.8741; neighbours 6 S at 2.41 Å
Mo ×1 at 0.3378 0.9123 0.4026; neighbours 6 S at 2.41 Å
W ×1 at 0.5852 0.1593 0.6776; neighbours 6 Se at 2.51 Å
Se ×1 at 0.9365 0.5083 0.6246; neighbours 3 W at 2.51 Å, 1 Mg at 2.91 Å
Se ×1 at 0.9007 0.4770 0.7305; neighbours 3 W at 2.51 Å
S ×1 at 0.4959 0.0897 0.9222; neighbours 3 Mo at 2.41 Å
S ×1 at 0.9881 0.5646 0.4509; neighbours 3 Mo at 2.41 Å, 1 Mg at 2.68 Å
S ×1 at 0.5284 0.1181 0.8260; neighbours 3 Mo at 2.41 Å
S ×1 at 0.0206 0.5931 0.3546; neighbours 3 Mo at 2.41 Å
Volume 284.7 Å³ per formula unit, formation energy -7.21 eV per formula unit

### MgCe2Se4
Space group P2_1/c (No. 14), 28 atoms in the conventional cell
Cell: a = 7.458 Å, b = 8.929 Å, c = 12.429 Å, β = 111.76 °
Ce ×4 at 0.5179 0.9915 0.6889; neighbours 7 Se at 2.95–3.32 Å
Ce ×4 at 0.2330 0.8720 0.9531; neighbours 7 Se at 2.93–3.52 Å
Mg ×4 at 0.8871 0.7838 0.5880; neighbours 4 Se at 2.48–2.58 Å
Se ×4 at 0.2381 0.7301 0.2188; neighbours 1 Mg at 2.52 Å, 4 Ce at 3.00–3.52 Å
Se ×4 at 0.6242 0.6439 0.6375; neighbours 1 Mg at 2.58 Å, 4 Ce at 2.97–3.32 Å
Se ×4 at 0.7651 0.0443 0.5492; neighbours 1 Mg at 2.48 Å, 3 Ce at 2.93–3.00 Å
Se ×4 at 0.8146 0.8652 0.9015; neighbours 1 Mg at 2.55 Å, 3 Ce at 2.94–3.06 Å
Volume 192.2 Å³ per formula unit, formation energy -13.65 eV per formula unit

### BaLaMnSnO6
Space group Cm (No. 8), 20 atoms in the conventional cell
Cell: a = 9.948 Å, b = 5.580 Å, c = 5.616 Å, β = 123.21 °
Ba ×2 at 0.2517 0.5000 0.2546; neighbours 12 O at 2.59–3.08 Å
La ×2 at 0.2471 0.0000 0.7318; neighbours 12 O at 2.41–3.26 Å
Mn ×2 at 0.0024 0.5000 0.5063; neighbours 6 O at 1.93–2.27 Å
Sn ×2 at 0.0003 0.0000 0.9998; neighbours 6 O at 2.01–2.08 Å
O ×2 at 0.2606 0.5000 0.8031; neighbours 1 Sn at 2.01 Å, 1 Mn at 2.16 Å, 2 Ba at 2.59–3.03 Å, 2 La at 2.81 Å
O ×2 at 0.2375 0.0000 0.1506; neighbours 1 Sn at 2.02 Å, 1 Mn at 2.27 Å, 2 La at 2.41–3.21 Å, 2 Ba at 2.84 Å
O ×4 at 0.0367 0.7557 0.3091; neighbours 1 Mn at 1.95 Å, 1 Sn at 2.08 Å, 2 La at 2.54–3.26 Å, 2 Ba at 2.72–3.01 Å
O ×4 at 0.4635 0.2303 0.7179; neighbours 1 Mn at 1.93 Å, 1 Sn at 2.07 Å, 2 La at 2.54–3.16 Å, 2 Ba at 2.73–3.08 Å
Volume 130.4 Å³ per formula unit, formation energy -27.42 eV per formula unit

## Crystal structures (±5 kJ/mol per atom)

Zn4VN4
Space group C2/m (No. 12), 36 atoms in the conventional cell
Cell: a = 8.669 Å, b = 6.167 Å, c = 8.131 Å, β = 105.87 °
V ×4 at 0.1702 0.5000 0.7734; neighbours 4 N at 1.82–1.86 Å
Zn ×4 at 0.2816 0.5000 0.2012; neighbours 4 N at 2.00–2.14 Å
Zn ×4 at 0.0000 0.2413 0.0000; neighbours 4 N at 2.07–2.16 Å
Zn ×8 at 0.9053 0.2285 0.6185; neighbours 4 N at 2.05–2.28 Å
N ×8 at 0.1656 0.2599 0.6428; neighbours 1 V at 1.82 Å, 4 Zn at 2.02–2.22 Å
N ×4 at 0.3288 0.5000 0.9740; neighbours 1 V at 1.82 Å, 3 Zn at 2.00–2.07 Å
N ×4 at 0.9694 0.5000 0.8153; neighbours 1 V at 1.86 Å, 5 Zn at 2.14–2.28 Å
Volume 104.5 Å³ per formula unit, formation energy -122 kJ/mol

---

Ba3H
Space group P-1 (No. 2), 8 atoms in the conventional cell
Cell: a = 7.722 Å, b = 7.815 Å, c = 8.594 Å, α = 90.98 °, β = 116.18 °, γ = 119.44 °
Ba ×2 at 0.1871 0.9252 0.2711; neighbours 2 H at 2.60–2.62 Å
Ba ×2 at 0.5102 0.4002 0.7492; neighbours 1 H at 2.60 Å
Ba ×2 at 0.1826 0.7643 0.7351; neighbours 1 H at 2.60 Å
H ×2 at 0.4257 0.0448 0.6276; neighbours 4 Ba at 2.60–2.62 Å
Volume 193.4 Å³ per formula unit, formation energy -71 kJ/mol